# Crystal structures (calculated, ±3 kJ/mol per atom)

### RbK3Mn2F12
Space group P-4m2 (No. 115), 18 atoms in the conventional cell
Cell: a = 5.765 Å, c = 8.149 Å
K ×1 at 0.5000 0.5000 0.5000; neighbours 12 F at 2.85–2.89 Å
K ×1 at 0.0000 0.0000 0.5000; neighbours 12 F at 2.86–2.89 Å
K ×1 at 0.5000 0.5000 0.0000; neighbours 12 F at 2.90–2.92 Å
Rb ×1 at 0.0000 0.0000 0.0000; neighbours 12 F at 2.90–2.93 Å
Mn ×2 at 0.0000 0.5000 0.2563; neighbours 6 F at 1.80 Å
F ×2 at 0.0000 0.5000 0.0347; neighbours 1 Mn at 1.81 Å, 2 K at 2.90 Å, 2 Rb at 2.90 Å
F ×2 at 0.5000 0.0000 0.5233; neighbours 1 Mn at 1.80 Å, 4 K at 2.89 Å
F ×8 at 0.2801 0.2220 0.7436; neighbours 1 Mn at 1.80 Å, 3 K at 2.85–2.92 Å, 1 Rb at 2.93 Å
Volume 270.8 Å³ per formula unit, formation energy −4942 kJ/mol

### K3MoF6
Space group Fm-3m (No. 225), 40 atoms in the conventional cell
Cell: a = 8.949 Å
K ×4 at 0.0000 0.0000 0.5000; neighbours 6 F at 2.44 Å
K ×8 at 0.2500 0.7500 0.2500; neighbours 12 F at 3.17 Å
Mo ×4 at 0.5000 0.0000 0.5000; neighbours 6 F at 2.03 Å
F ×24 at 0.0000 0.2729 0.5000; neighbours 1 Mo at 2.03 Å, 5 K at 2.44–3.17 Å
Volume 179.1 Å³ per formula unit, formation energy −2694 kJ/mol